Crystal structures of MoAs2O7 (calculated, from a machine-learned potential, ±6 kJ/mol)

a) P2_1/c, 166.3 Å³ per formula unit, energy above the lowest 50.3 kJ/mol; a = 7.543 Å, b = 8.909 Å, c = 9.919 Å, β = 93.8 °
   Mo: 5 O at 1.68–2.08 Å
   As: 3 to 4 O at 1.66–1.83 Å
   O: 0 to 1 Mo at 1.68–2.08 Å, 0 to 2 As at 1.66–1.83 Å

b) P2_1/c, 139.6 Å³ per formula unit, energy above the lowest 0.0 kJ/mol; a = 7.752 Å, b = 4.534 Å, c = 16.657 Å, β = 107.4 °
   Mo: 6 O at 1.68–2.28 Å
   As: 3 to 4 O at 1.68–1.84 Å
   O: 0 to 2 As at 1.68–1.84 Å, 0 to 2 Mo at 1.68–2.28 Å